Distance from A to its nearest neighbours in Å of A2NaPrX6, Fm-3m (calculated)

| A \ X | F | Cl | Br | I |
| --- | --- | --- | --- | --- |
| K | 3.15 |  |  | 4.31 |
| Rb | 3.18 | 3.79 | 4.00 | 4.31 |
| Cs | 3.23 | 3.82 | 4.02 |  |